## Median bond lengths in relaxed crystals (computed)

bond,neighbours,"average length, median (Å)","average length, middle 80% (Å)",crystals,example
Be–F,3,1.47,1.46–1.51,10,Rb2Be2CuO6F8
Be–F,4,1.54,1.54–1.56,110,K2Be2ZnO6F8

{"bond": "U(VI)–O", "neighbours": "6", "average length, median (Å)": "2.07", "average length, middle 80% (Å)": "2.04–2.11", "crystals": "51", "example": "Cs2UO4"}

bond,neighbours,"average length, median (Å)","average length, middle 80% (Å)",crystals,example
Ca(II)–I,6,3.12,3.09–3.14,61,BaCa2I6